# Crystal structures (computed, ±5 kJ/mol per atom)

### LiMnF3
Space group P2_13 (No. 198), 20 atoms in the conventional cell
Cell: a = 6.084 Å
Li ×4 at 0.1266 0.1266 0.1266; neighbours 6 F at 1.90–2.31 Å
Mn ×4 at 0.8359 0.8359 0.8359; neighbours 6 F at 2.10 Å
F ×12 at 0.6280 0.4933 0.2339; neighbours 2 Li at 1.90–2.31 Å, 2 Mn at 2.10 Å
Volume 56.3 Å³ per formula unit, formation energy −1466 kJ/mol
Same arrangement of atoms: LiFeF3, LiVF3, LiSbO3

### Zn2Hg2H2Se2O11
Space group Pbcm (No. 57), 76 atoms in the conventional cell
Cell: a = 6.170 Å, b = 11.389 Å, c = 13.305 Å
Zn ×8 at 0.5237 0.6706 0.1310; neighbours 6 O at 2.03–2.21 Å
Hg ×4 at 0.7079 0.9220 0.2500; neighbours 6 O at 2.07–2.69 Å
Hg ×4 at 0.9738 0.1726 0.2500; neighbours 2 O at 2.03–2.04 Å
H ×8 at 0.7883 0.8076 0.0289; neighbours 1 O at 0.99 Å
Se ×8 at 0.7740 0.4127 0.0760; neighbours 4 O at 1.63 Å
O ×8 at 0.5979 0.3368 0.1413; neighbours 1 Se at 1.64 Å, 1 Zn at 2.04 Å, 1 Hg at 2.57 Å
O ×4 at 0.6689 0.1027 0.2500; neighbours 2 Hg at 2.04–2.07 Å, 2 Zn at 2.13 Å
O ×4 at 0.6868 0.7500 0.0000; neighbours 2 H at 0.99 Å, 2 Zn at 2.21 Å
O ×8 at 0.7206 0.0951 0.0440; neighbours 1 Se at 1.63 Å, 1 Zn at 2.09 Å
O ×4 at 0.7207 0.7380 0.2500; neighbours 2 Hg at 2.03–2.10 Å, 2 Zn at 2.14 Å
O ×8 at 0.7613 0.5483 0.1165; neighbours 1 Se at 1.64 Å, 1 Zn at 2.03 Å
O ×8 at 0.9850 0.6366 0.6020; neighbours 1 Se at 1.63 Å, 1 Hg at 2.69 Å
Volume 233.7 Å³ per formula unit, formation energy −1948 kJ/mol

### K6ReN4
Space group P4_2/nmc (No. 137), 22 atoms in the conventional cell, origin choice 2
Cell: a = 8.342 Å, c = 6.786 Å
K ×4 at 0.2500 0.2500 0.4724; neighbours 2 N at 2.77 Å
K ×8 at 0.4568 0.9568 0.2500; neighbours 4 N at 2.81–2.93 Å
Re ×2 at 0.7500 0.2500 0.2500; neighbours 4 N at 1.85 Å
N ×8 at 0.5655 0.2500 0.0981; neighbours 1 Re at 1.85 Å, 5 K at 2.77–2.93 Å
Volume 236.1 Å³ per formula unit, formation energy 14 kJ/mol
Same arrangement of atoms: Rb6ReN4

* * *

# Crystal structure

### TmPdSn
Space group P-62m (No. 189), 9 atoms in the conventional cell
Cell: a = 7.431 Å, c = 3.874 Å
Tm ×3 at 0.0000 0.4035 0.5000; neighbours 5 Pd at 2.98–3.00 Å, 6 Sn at 3.15–3.27 Å, 6 Tm at 3.87–3.92 Å
Sn ×3 at 0.0000 0.7385 0.0000; neighbours 4 Pd at 2.74–2.78 Å, 6 Tm at 3.15–3.27 Å, 2 Sn at 3.37 Å
Pd ×2 at 0.3333 0.6667 0.0000; neighbours 3 Sn at 2.78 Å, 6 Tm at 2.98 Å
Pd ×1 at 0.0000 0.0000 0.5000; neighbours 6 Sn at 2.74 Å, 3 Tm at 3.00 Å
Volume 61.8 Å³ per formula unit, formation energy -304 kJ/mol
Same arrangement of atoms: TmAuIn, LaPdSn, MgYCu, PrPtIn